Polymorphs of MgMo3Te2Se2S2 (computed, from a machine-learned potential, ±7 meV/atom)

A) P3m1, 210.5 Å³ per formula unit, energy above the lowest 0 meV/atom
   Mg: 1 S at 2.66 Å, 1 Te at 3.10 Å
   Te: 3 Mo at 2.68 Å, 0 to 1 Mg at 3.10 Å
   Mo: 0 to 6 S at 2.43 Å, 0 to 6 Te at 2.68 Å, 0 to 6 Mo at 3.31 Å, 0 to 6 Se at 2.53 Å
   Se: 3 Mo at 2.53 Å
   S: 3 Mo at 2.43 Å, 0 to 1 Mg at 2.66 Å
B) Cm, 318.4 Å³ per formula unit, energy above the lowest 21 meV/atom
   Mg: 1 S at 2.64 Å, 1 Se at 2.82 Å
   Te: 3 Mo at 2.68 Å
   Mo: 0 to 6 S at 2.43 Å, 0 to 6 Te at 2.68 Å, 0 to 6 Mo at 3.32 Å, 0 to 6 Se at 2.53 Å
   Se: 3 Mo at 2.53 Å, 0 to 1 Mg at 2.82 Å
   S: 3 Mo at 2.43 Å, 0 to 1 Mg at 2.64 Å
C) Cm, 316.2 Å³ per formula unit, energy above the lowest 21 meV/atom
   Mg: 1 S at 2.64 Å, 1 Se at 2.82 Å
   Te: 3 Mo at 2.68 Å
   Mo: 0 to 6 S at 2.43 Å, 0 to 6 Te at 2.68 Å, 0 to 6 Mo at 3.32 Å, 0 to 6 Se at 2.53 Å
   Se: 3 Mo at 2.53 Å, 0 to 1 Mg at 2.82 Å
   S: 3 Mo at 2.43 Å, 0 to 1 Mg at 2.64 Å